K3AX6 (Fm-3m), volume per formula unit in Å³ (calculated, ±2%)

A \ X,Cl,Br,I
As,303.0,354.1,440.4
Sb,,385.9,476.5
Bi,342.8,397.3,490.8

---

Sr2AXO6 (Fm-3m), lattice parameter a in Å (±0.7%)

A \ X  Ti    Fe    Co
Ce     8.26  8.09  8.06
Sm           8.10
Tb     8.12  7.97  7.92

---

Mg2A3XS8 (R-3m), lattice parameter a in Å

A \ X  Ti    V     Cr
Sc     7.48  7.45  7.43
Y      7.75        7.71
La     8.04  8.02  8.01

---

Mg2AX3S8 (R-3m), lattice parameter a in Å

| A \ X | Ti | V | Cr | Mn |
| --- | --- | --- | --- | --- |
| La | 7.35 | 7.32 | 7.30 | 7.35 |
| Sm | 7.34 | 7.31 |  | 7.35 |
| Dy | 7.34 | 7.31 | 7.27 |  |
| Lu | 7.35 | 7.30 | 7.26 | 7.34 |